# Crystal structure (calculated, from a machine-learned potential, ±0.7 kcal/mol per atom)

MgHg8N4O16
Space group P1 (No. 1), 29 atoms in the conventional cell
Cell: a = 5.859 Å, b = 6.749 Å, c = 12.265 Å, α = 77.59 °, β = 80.09 °, γ = 83.29 °
Mg ×1 at 0.1617 0.6938 0.7092; neighbours 5 O at 1.97–2.16 Å
Hg ×1 at 0.5668 0.2060 0.2506; neighbours 3 O at 2.04–2.72 Å
Hg ×1 at 0.5618 0.7103 0.2424; neighbours 3 O at 2.03–2.71 Å
Hg ×1 at 0.4263 0.8217 0.8357; neighbours 1 O at 2.45 Å
Hg ×1 at 0.5096 0.3056 0.7636; neighbours 2 O at 1.99–2.01 Å
Hg ×1 at 0.2169 0.4249 0.5232; neighbours 1 O at 2.09 Å, 1 Hg at 2.51 Å
Hg ×1 at 0.8758 0.0711 0.9734; neighbours 2 O at 2.09–2.70 Å, 1 Hg at 2.54 Å
Hg ×1 at 0.8937 0.4064 0.4159; neighbours 2 O at 2.15–2.75 Å, 1 Hg at 2.51 Å
Hg ×1 at 0.2410 0.0650 0.0597; neighbours 3 O at 2.21–2.77 Å, 1 Hg at 2.54 Å
N ×1 at 0.8736 0.9405 0.6138; neighbours 3 O at 1.22–1.28 Å
N ×1 at 0.8684 0.5478 0.8781; neighbours 3 O at 1.21–1.28 Å
N ×1 at 0.1228 0.5307 0.1426; neighbours 3 O at 1.24–1.26 Å
N ×1 at 0.0196 0.9497 0.3502; neighbours 3 O at 1.25–1.27 Å
O ×1 at 0.9938 0.4366 0.8145; neighbours 1 N at 1.28 Å, 1 Mg at 2.16 Å
O ×1 at 0.8656 0.7510 0.6257; neighbours 1 N at 1.26 Å, 1 Mg at 2.12 Å
O ×1 at 0.1324 0.6411 0.2125; neighbours 1 N at 1.26 Å, 1 Hg at 2.71 Å
O ×1 at 0.0333 0.1214 0.2830; neighbours 1 N at 1.27 Å, 1 Hg at 2.75 Å
O ×1 at 0.5396 0.0013 0.1540; neighbours 4 Hg at 2.03–2.70 Å
O ×1 at 0.5838 0.4242 0.3413; neighbours 3 Hg at 2.05–2.15 Å
O ×1 at 0.5774 0.0952 0.8975; neighbours 4 Hg at 1.99–2.54 Å
O ×1 at 0.3979 0.5115 0.6354; neighbours 1 Mg at 1.97 Å, 2 Hg at 2.01–2.09 Å
O ×1 at 0.3063 0.4416 0.1006; neighbours 1 N at 1.26 Å, 2 Hg at 2.72–2.77 Å
O ×1 at 0.8308 0.8706 0.3736; neighbours 1 N at 1.25 Å
O ×1 at 0.0549 0.9968 0.6392; neighbours 1 N at 1.28 Å, 1 Mg at 2.11 Å
O ×1 at 0.7120 0.4824 0.9508; neighbours 1 N at 1.21 Å
O ×1 at 0.9328 0.5117 0.1159; neighbours 1 N at 1.24 Å
O ×1 at 0.1938 0.8662 0.3926; neighbours 1 N at 1.25 Å
O ×1 at 0.9115 0.7323 0.8565; neighbours 1 N at 1.26 Å, 1 Mg at 2.16 Å
O ×1 at 0.7154 0.0631 0.5826; neighbours 1 N at 1.22 Å
Volume 465.0 Å³ per formula unit, formation energy -315 kcal/mol